Rb2S with sulfides of the 3d metals (computed, from a machine-learned potential, ±20 kJ/mol)

Mn: reaction 3 MnS + Rb2S → Rb2Mn3S4; energy per formula unit of product -116 kJ/mol. Co: reaction 3 CoS + Rb2S → Rb2Co3S4; energy per formula unit of product -97 kJ/mol. Ni: reaction 3 NiS + Rb2S → Rb2Ni3S4; energy per formula unit of product -144 kJ/mol. Zn: reaction 3 ZnS + Rb2S → Rb2Zn3S4; energy per formula unit of product -86 kJ/mol.

---

Average voltages against Li, lowest structures at 0 K (±0.13 V)

composition without Li	step	Li per unit of it	voltage against Li metal (V)
TiS2	TiS2 to LiTi2S4	0 to 0.5	2.37
TiS2	LiTi2S4 to LiTiS2	0.5 to 1	2.05
VS2	VS2 to LiVS2	0 to 1	2.34

---

Dy2S3 with sulfides of the alkali metals (±0.09 eV)

element,reaction,energy per formula unit of product (eV)
Li,Li2S + Dy2S3 -> 2 LiDyS2,−0.17
Na,Na2S + Dy2S3 -> 2 NaDyS2,−0.62
K,K2S + Dy2S3 -> 2 KDyS2,−0.82
Rb,Rb2S + Dy2S3 -> 2 RbDyS2,−0.81
Cs,Cs2S + Dy2S3 -> 2 CsDyS2,−0.76

---

Lu2S3 with sulfides of the alkaline earth metals (±0.16 eV)

element  reaction               reaction energy per formula unit formed (eV)
Mg       MgS + Lu2S3 → MgLu2S4  -0.13
Ca       CaS + Lu2S3 → CaLu2S4  -0.19
Sr       SrS + Lu2S3 → SrLu2S4  -0.47
Ba       BaS + Lu2S3 → BaLu2S4  -0.69

---

Sc2S3 with sulfides of the alkaline earth metals (±4 kcal/mol)

| element | reaction | energy per formula unit of product (kcal/mol) |
| --- | --- | --- |
| Mg | MgS + Sc2S3 -> MgSc2S4 | -3 |
| Ca | CaS + Sc2S3 -> CaSc2S4 | -2 |
| Sr | SrS + Sc2S3 -> SrSc2S4 | -8 |

---

Average voltages against Na, lowest structures at 0 K (±0.13 V)

composition without Na,step,Na per unit of it,voltage against Na metal (V)
TaS2,TaS2 to Na2Ta3S6,0 to 0.67,2.24
TiS2,TiS2 to Na3Ti10S20,0 to 0.3,2.25
TiS2,Na3Ti10S20 to NaTiS2,0.3 to 1,1.86
VS2,VS2 to NaVS2,0 to 1,2.14
VS4,VS4 to Na3VS4,0 to 3,2.10
V3S4,V3S4 to NaV6S8,0 to 0.5,1.37
ZrS3,ZrS3 to Na2ZrS3,0 to 2,2.24